Bromides of Ge (calculated, ±0.03 eV per atom of the compound)

| compound | Br per Ge | formation energy per Ge (eV) | formation energy per Br (eV) |
| --- | --- | --- | --- |
| GeBr2 | 2.00 | -1.73 | -0.86 |
| GeBr4 | 4.00 | -3.58 | -0.89 |

* * *

Iodides of Ge (±3 kJ/mol per atom of the compound)

compound  I per Ge  formation energy per Ge (kJ/mol)  formation energy per I (kJ/mol)
GeI2      2.00      -89                               -45
GeI4      4.00      -160                              -40

GeI2 + I2 -> GeI4: -70 ± 10 kJ/mol, or -35 per I